# Crystal structures (calculated, from a machine-learned potential, ±0.03 eV per atom)

### Li9Cu3Mn12O32
Space group R3 (No. 146), 168 atoms in the conventional cell
Cell: a = 11.512 Å, c = 14.015 Å
Li ×3; neighbours 4 O at 1.95 Å
Li ×9; neighbours 6 O at 2.05–2.10 Å
Li ×3; neighbours 4 O at 1.94–1.97 Å
Li ×9; neighbours 4 O at 1.93–1.95 Å
Li ×3; neighbours 6 O at 2.05 Å
Mn ×9; neighbours 6 O at 1.84–1.95 Å, 1 Mn at 2.82 Å
Mn ×9; neighbours 6 O at 1.83–1.95 Å
Mn ×9; neighbours 6 O at 1.84–1.94 Å
Mn ×9; neighbours 6 O at 1.84–1.94 Å, 1 Mn at 2.82 Å
Cu ×9; neighbours 4 O at 1.89–2.06 Å
O ×9; neighbours 2 Mn at 1.83–1.90 Å, 2 Li at 1.94–2.05 Å
O ×9; neighbours 2 Mn at 1.84–1.87 Å, 2 Li at 1.94–2.10 Å
O ×9; neighbours 3 Mn at 1.91–1.95 Å, 1 Li at 1.93 Å
O ×9; neighbours 2 Mn at 1.83–1.89 Å, 2 Li at 1.95–2.05 Å
O ×9; neighbours 3 Mn at 1.94 Å, 1 Cu at 2.06 Å
O ×9; neighbours 2 Mn at 1.88–1.92 Å, 1 Cu at 1.90 Å, 1 Li at 2.10 Å
O ×9; neighbours 2 Mn at 1.86–1.94 Å, 1 Cu at 1.90 Å, 1 Li at 2.10 Å
O ×9; neighbours 2 Mn at 1.84–1.87 Å, 2 Li at 1.95–2.06 Å
O ×3; neighbours 3 Mn at 1.92 Å, 1 Li at 1.97 Å
O ×9; neighbours 2 Mn at 1.84–1.87 Å, 2 Li at 1.93–2.07 Å
O ×9; neighbours 2 Mn at 1.88–1.93 Å, 1 Cu at 1.89 Å, 1 Li at 2.05 Å
O ×3; neighbours 3 Mn at 1.94 Å, 1 Li at 1.95 Å
Volume 536.2 Å³ per formula unit, formation energy -105.37 eV per formula unit

### Li3Cu2MnO6
Space group Cm (No. 8), 24 atoms in the conventional cell
Cell: a = 13.024 Å, b = 2.831 Å, c = 5.740 Å, β = 102.29 °
Li ×2; neighbours 6 O at 1.97–2.30 Å
Li ×2; neighbours 6 O at 2.05–2.26 Å
Li ×2; neighbours 6 O at 1.99–2.39 Å
Mn ×2; neighbours 6 O at 1.89–1.94 Å
Cu ×2; neighbours 6 O at 1.97–2.29 Å
Cu ×2; neighbours 6 O at 1.94–2.11 Å
O ×2; neighbours 1 Mn at 1.89 Å, 2 Cu at 2.00 Å, 3 Li at 2.10–2.39 Å
O ×2; neighbours 3 Cu at 1.94–2.22 Å, 3 Li at 1.97–2.04 Å
O ×2; neighbours 1 Mn at 1.94 Å, 2 Cu at 2.00 Å, 3 Li at 2.10–2.26 Å
O ×2; neighbours 2 Mn at 1.93 Å, 1 Cu at 2.11 Å, 3 Li at 2.13–2.16 Å
O ×2; neighbours 2 Mn at 1.89 Å, 3 Li at 1.99–2.13 Å, 1 Cu at 2.29 Å
O ×2; neighbours 3 Cu at 1.97 Å, 3 Li at 2.05–2.30 Å
Volume 103.4 Å³ per formula unit, formation energy -18.99 eV per formula unit

### Li4Cu3Mn2O10
Space group P1 (No. 1), 19 atoms in the conventional cell
Cell: a = 4.936 Å, b = 5.264 Å, c = 7.446 Å, α = 104.80 °, β = 102.13 °, γ = 105.22 °
Li ×1; neighbours 6 O at 1.97–2.48 Å
Li ×1; neighbours 6 O at 1.96–2.30 Å
Li ×1; neighbours 6 O at 1.92–2.30 Å
Li ×1; neighbours 5 O at 1.93–2.25 Å
Mn ×1; neighbours 6 O at 1.84–2.01 Å, 1 Mn at 2.75 Å
Mn ×1; neighbours 6 O at 1.83–2.01 Å, 1 Mn at 2.75 Å
Cu ×1; neighbours 4 O at 1.81–1.91 Å
Cu ×1; neighbours 5 O at 1.92–2.27 Å
Cu ×1; neighbours 6 O at 1.85–2.44 Å
O ×1; neighbours 2 Cu at 1.89–1.96 Å, 1 Mn at 2.01 Å, 2 Li at 2.06–2.25 Å
O ×1; neighbours 3 Cu at 1.86–2.44 Å, 1 Mn at 1.92 Å, 2 Li at 2.14–2.30 Å
O ×1; neighbours 2 Mn at 1.83–1.90 Å, 3 Li at 2.00–2.48 Å
O ×1; neighbours 1 Mn at 1.84 Å, 1 Cu at 1.92 Å, 3 Li at 1.93–2.07 Å
O ×1; neighbours 2 Cu at 1.82–2.38 Å, 1 Mn at 1.87 Å, 2 Li at 1.92–2.04 Å
O ×1; neighbours 2 Cu at 1.81–2.27 Å, 1 Mn at 1.92 Å, 2 Li at 1.96–2.03 Å
O ×1; neighbours 1 Cu at 1.85 Å, 1 Mn at 1.88 Å, 3 Li at 1.97–2.13 Å
O ×1; neighbours 2 Mn at 1.84–1.89 Å, 2 Li at 1.99 Å
O ×1; neighbours 2 Cu at 1.91 Å, 1 Mn at 1.93 Å, 2 Li at 2.11–2.30 Å
O ×1; neighbours 2 Cu at 1.87–2.01 Å, 1 Mn at 2.01 Å, 2 Li at 2.14–2.20 Å
Volume 172.4 Å³ per formula unit, formation energy -29.23 eV per formula unit

### Li5CuMn3P4O16
Space group P1 (No. 1), 29 atoms in the conventional cell
Cell: a = 4.738 Å, b = 6.124 Å, c = 10.527 Å, α = 87.44 °, β = 87.87 °, γ = 89.56 °
Li ×1; neighbours 6 O at 2.07–2.37 Å
Li ×1; neighbours 6 O at 2.05–2.31 Å
Li ×1; neighbours 5 O at 1.92–2.29 Å
Li ×1; neighbours 5 O at 2.06–2.12 Å
Li ×1; neighbours 4 O at 1.86–1.98 Å
Mn ×1; neighbours 6 O at 2.11–2.31 Å
Mn ×1; neighbours 6 O at 2.13–2.28 Å
Mn ×1; neighbours 5 O at 2.06–2.21 Å
Cu ×1; neighbours 4 O at 2.06–2.29 Å
P ×1; neighbours 4 O at 1.52–1.55 Å
P ×1; neighbours 4 O at 1.52–1.56 Å
P ×1; neighbours 4 O at 1.52–1.55 Å
P ×1; neighbours 4 O at 1.52–1.56 Å
O ×1; neighbours 1 P at 1.55 Å, 2 Li at 1.95–2.06 Å, 1 Mn at 2.19 Å
O ×1; neighbours 1 P at 1.55 Å, 1 Cu at 2.06 Å, 1 Li at 2.09 Å, 1 Mn at 2.12 Å
O ×1; neighbours 1 P at 1.54 Å, 2 Li at 1.98–2.11 Å, 1 Cu at 2.06 Å
O ×1; neighbours 1 P at 1.52 Å, 2 Li at 1.92–2.10 Å, 1 Mn at 2.28 Å
O ×1; neighbours 1 P at 1.52 Å, 2 Li at 2.05–2.09 Å, 1 Cu at 2.29 Å
O ×1; neighbours 1 P at 1.56 Å, 2 Mn at 2.11–2.24 Å, 1 Li at 2.14 Å
O ×1; neighbours 1 P at 1.55 Å, 2 Mn at 2.12–2.28 Å, 1 Li at 2.21 Å
O ×1; neighbours 1 P at 1.54 Å, 2 Li at 2.07 Å, 1 Mn at 2.12 Å
O ×1; neighbours 1 P at 1.54 Å, 2 Li at 2.05–2.07 Å, 1 Mn at 2.11 Å
O ×1; neighbours 1 P at 1.54 Å, 2 Li at 1.97–2.22 Å, 1 Mn at 2.11 Å
O ×1; neighbours 1 P at 1.55 Å, 1 Mn at 2.06 Å, 1 Li at 2.19 Å, 1 Cu at 2.25 Å
O ×1; neighbours 1 P at 1.52 Å, 1 Mn at 2.23 Å, 2 Li at 2.31–2.37 Å
O ×1; neighbours 1 P at 1.52 Å, 1 Li at 1.93 Å, 1 Mn at 2.21 Å
O ×1; neighbours 1 P at 1.55 Å, 1 Li at 2.12 Å, 2 Mn at 2.13–2.25 Å
O ×1; neighbours 1 P at 1.56 Å, 1 Li at 2.01 Å, 2 Mn at 2.14–2.31 Å
O ×1; neighbours 1 P at 1.52 Å, 3 Li at 1.86–2.29 Å
Volume 305.0 Å³ per formula unit, formation energy -71.59 eV per formula unit

### Li8CuMn7P12O48
Space group P1 (No. 1), 76 atoms in the conventional cell
Cell: a = 8.226 Å, b = 8.606 Å, c = 11.549 Å, α = 89.62 °, β = 89.51 °, γ = 88.90 °
Li: neighbours 4 O at 1.88–2.13 Å
Mn: neighbours 6 O at 1.80–2.12 Å
Cu: neighbours 6 O at 1.90–2.05 Å
P: neighbours 4 O at 1.50–1.57 Å
O: neighbours 1 P at 1.50–1.57 Å, 0 to 1 Mn at 1.80–2.12 Å, 0 to 1 Li at 1.88–2.13 Å, 0 to 1 Cu at 1.90–2.05 Å
Volume 817.4 Å³ per formula unit, formation energy -175.53 eV per formula unit

### Li4Cu3MnP4O16
Space group Pm (No. 6), 28 atoms in the conventional cell
Cell: a = 4.681 Å, b = 6.069 Å, c = 9.903 Å, β = 91.02 °
Li ×2; neighbours 6 O at 2.06–2.21 Å
Li ×2; neighbours 6 O at 2.07–2.29 Å
Mn ×1; neighbours 6 O at 2.09–2.24 Å
Cu ×1; neighbours 6 O at 1.95–2.34 Å
Cu ×1; neighbours 6 O at 1.93–2.36 Å
Cu ×1; neighbours 6 O at 1.94–2.32 Å
P ×1; neighbours 4 O at 1.54 Å
P ×1; neighbours 4 O at 1.52–1.55 Å
P ×1; neighbours 4 O at 1.54 Å
P ×1; neighbours 4 O at 1.53 Å
O ×1; neighbours 1 P at 1.54 Å, 1 Mn at 2.09 Å, 2 Li at 2.10 Å
O ×2; neighbours 1 P at 1.54 Å, 2 Cu at 2.00–2.32 Å, 1 Li at 2.11 Å
O ×1; neighbours 1 P at 1.53 Å, 1 Cu at 1.98 Å, 2 Li at 2.29 Å
O ×1; neighbours 1 P at 1.54 Å, 1 Cu at 2.02 Å, 2 Li at 2.14 Å
O ×2; neighbours 1 P at 1.55 Å, 1 Cu at 2.04 Å, 1 Li at 2.18 Å, 1 Mn at 2.24 Å
O ×1; neighbours 1 P at 1.54 Å, 1 Cu at 1.94 Å, 2 Li at 2.12 Å
O ×1; neighbours 1 P at 1.55 Å, 1 Cu at 1.93 Å, 2 Li at 2.21 Å
O ×2; neighbours 1 P at 1.54 Å, 2 Cu at 2.02–2.34 Å, 1 Li at 2.06 Å
O ×1; neighbours 1 P at 1.52 Å, 2 Li at 2.14 Å, 1 Mn at 2.19 Å
O ×1; neighbours 1 P at 1.54 Å, 1 Cu at 1.99 Å, 2 Li at 2.17 Å
O ×2; neighbours 1 P at 1.54 Å, 1 Li at 2.07 Å, 1 Mn at 2.10 Å, 1 Cu at 2.36 Å
O ×1; neighbours 1 P at 1.55 Å, 1 Cu at 1.95 Å, 2 Li at 2.18 Å
Volume 281.3 Å³ per formula unit, formation energy -63.04 eV per formula unit

### LiCuMn2Ru2O8
Space group Imm2 (No. 44), 28 atoms in the conventional cell
Cell: a = 5.608 Å, b = 5.825 Å, c = 8.910 Å
Li ×2; neighbours 4 O at 1.93–1.94 Å
Mn ×4; neighbours 6 O at 1.93–2.19 Å
Cu ×2; neighbours 4 O at 1.96–2.01 Å
Ru ×4; neighbours 6 O at 1.96–2.06 Å, 1 Ru at 2.51 Å
O ×4; neighbours 1 Cu at 1.96 Å, 2 Ru at 2.02 Å, 1 Mn at 2.16 Å
O ×4; neighbours 2 Mn at 1.96 Å, 1 Cu at 2.01 Å, 1 Ru at 2.06 Å
O ×4; neighbours 1 Li at 1.94 Å, 2 Ru at 1.96 Å, 1 Mn at 2.19 Å
O ×4; neighbours 1 Li at 1.93 Å, 2 Mn at 1.93 Å, 1 Ru at 2.05 Å
Volume 145.6 Å³ per formula unit, formation energy -20.68 eV per formula unit

### LiSr4Cu3Mn2S4O4
Space group P1 (No. 1), 18 atoms in the conventional cell
Cell: a = 5.728 Å, b = 6.304 Å, c = 9.059 Å, α = 97.82 °, β = 106.15 °, γ = 92.42 °
Sr ×1; neighbours 3 O at 2.43–2.82 Å, 4 S at 3.04–3.44 Å
Sr ×1; neighbours 3 O at 2.41–2.48 Å, 3 S at 3.10–3.33 Å
Sr ×1; neighbours 2 O at 2.52–2.57 Å, 5 S at 3.02–3.50 Å
Sr ×1; neighbours 3 O at 2.41–2.63 Å, 5 S at 3.04–3.78 Å
Li ×1; neighbours 2 O at 1.80–1.84 Å, 1 S at 2.32 Å
Mn ×1; neighbours 3 O at 1.96–2.00 Å, 1 S at 2.41 Å
Mn ×1; neighbours 3 O at 1.98–2.09 Å, 1 S at 2.60 Å
Cu ×1; neighbours 4 S at 2.33–2.44 Å
Cu ×1; neighbours 3 S at 2.24–2.34 Å
Cu ×1; neighbours 4 S at 2.37–2.51 Å
S ×1; neighbours 2 Cu at 2.35–2.37 Å, 1 Mn at 2.60 Å, 4 Sr at 3.04–3.34 Å
S ×1; neighbours 3 Cu at 2.32–2.48 Å, 1 Mn at 2.41 Å, 4 Sr at 3.02–3.64 Å
S ×1; neighbours 1 Li at 2.32 Å, 3 Cu at 2.34–2.51 Å, 5 Sr at 3.26–3.50 Å
S ×1; neighbours 3 Cu at 2.24–2.39 Å, 4 Sr at 3.04–3.78 Å
O ×1; neighbours 2 Mn at 1.98–2.09 Å, 3 Sr at 2.41–2.82 Å
O ×1; neighbours 1 Li at 1.84 Å, 1 Mn at 2.00 Å, 3 Sr at 2.44–2.52 Å
O ×1; neighbours 2 Mn at 1.96–1.98 Å, 2 Sr at 2.41–2.43 Å
O ×1; neighbours 1 Li at 1.80 Å, 1 Mn at 1.98 Å, 3 Sr at 2.48–2.63 Å
Volume 310.2 Å³ per formula unit, formation energy -32.66 eV per formula unit